Relaxed crystal structures (calculated, ±0.03 eV/atom)

### ZnB4O7
Space group Pbca (No. 61), 96 atoms in the conventional cell
Cell: a = 8.089 Å, b = 8.604 Å, c = 13.684 Å
Zn ×8 at 0.1089 0.6208 0.3823; neighbours 4 O at 1.96–2.03 Å
B ×8 at 0.6644 0.6362 0.4633; neighbours 3 O at 1.34–1.40 Å
B ×8 at 0.4685 0.5827 0.3319; neighbours 4 O at 1.42–1.54 Å
B ×8 at 0.5337 0.8491 0.2693; neighbours 3 O at 1.34–1.38 Å
B ×8 at 0.4173 0.8011 0.4363; neighbours 4 O at 1.41–1.50 Å
O ×8 at 0.6171 0.5503 0.3864; neighbours 2 B at 1.34–1.44 Å
O ×8 at 0.3467 0.6652 0.3912; neighbours 2 B at 1.44–1.46 Å, 1 Zn at 1.96 Å
O ×8 at 0.5200 0.6928 0.2486; neighbours 2 B at 1.38–1.54 Å, 1 Zn at 2.03 Å
O ×8 at 0.1042 0.9429 0.2972; neighbours 2 B at 1.34–1.42 Å
O ×8 at 0.4780 0.9068 0.3572; neighbours 2 B at 1.38–1.50 Å, 1 Zn at 2.00 Å
O ×8 at 0.3132 0.8942 0.4951; neighbours 2 B at 1.36–1.41 Å
O ×8 at 0.5632 0.7555 0.4976; neighbours 2 B at 1.40–1.50 Å, 1 Zn at 1.99 Å
Volume 119.1 Å³ per formula unit, formation energy -2.595 eV/atom

---

### Li2Mn3B3O9
Space group P1 (No. 1), 34 atoms in the conventional cell
Cell: a = 6.112 Å, b = 8.107 Å, c = 8.488 Å, α = 116.32 °, β = 109.06 °, γ = 94.11 °
Li ×1 at 0.4333 0.3042 0.2848; neighbours 4 O at 1.91–2.09 Å
Li ×1 at 0.1056 0.9798 0.6897; neighbours 4 O at 1.93–2.01 Å
Li ×1 at 0.5762 0.9849 0.6902; neighbours 4 O at 1.90–1.99 Å
Li ×1 at 0.2751 0.7148 0.0194; neighbours 4 O at 1.85–2.03 Å
Mn ×1 at 0.1717 0.0071 0.3268; neighbours 6 O at 2.09–2.50 Å
Mn ×1 at 0.7039 0.0166 0.3630; neighbours 5 O at 1.97–2.20 Å
Mn ×1 at 0.0009 0.3340 0.0075; neighbours 6 O at 2.03–2.66 Å
Mn ×1 at 0.5108 0.3861 0.9914; neighbours 5 O at 1.90–1.98 Å
Mn ×1 at 0.2768 0.5978 0.6187; neighbours 5 O at 1.91–2.08 Å
Mn ×1 at 0.8209 0.6626 0.7017; neighbours 6 O at 2.09–2.39 Å
B ×1 at 0.0052 0.9972 0.9934; neighbours 3 O at 1.36–1.39 Å
B ×1 at 0.4851 0.9975 0.9825; neighbours 3 O at 1.36–1.39 Å
B ×1 at 0.1049 0.3332 0.6770; neighbours 3 O at 1.34–1.40 Å
B ×1 at 0.5670 0.3326 0.6619; neighbours 3 O at 1.35–1.39 Å
B ×1 at 0.9161 0.6688 0.3459; neighbours 3 O at 1.36–1.39 Å
B ×1 at 0.4149 0.6717 0.3395; neighbours 3 O at 1.35–1.39 Å
O ×1 at 0.1797 0.2641 0.8043; neighbours 1 B at 1.39 Å, 2 Mn at 1.95–2.22 Å, 1 Li at 2.01 Å
O ×1 at 0.6346 0.2644 0.7904; neighbours 1 B at 1.39 Å, 2 Mn at 1.98–2.22 Å, 1 Li at 1.99 Å
O ×1 at 0.0355 0.2212 0.4876; neighbours 1 B at 1.34 Å, 2 Mn at 2.10–2.13 Å
O ×1 at 0.5259 0.2246 0.4749; neighbours 1 B at 1.35 Å, 1 Li at 1.93 Å, 2 Mn at 2.11–2.26 Å
O ×1 at 0.0991 0.1799 0.1405; neighbours 1 B at 1.36 Å, 1 Li at 1.91 Å, 2 Mn at 2.03–2.50 Å
O ×1 at 0.5338 0.1930 0.0746; neighbours 1 B at 1.38 Å, 1 Li at 1.93 Å, 1 Mn at 1.98 Å
O ×1 at 0.1140 0.5267 0.7523; neighbours 1 B at 1.40 Å, 1 Li at 1.92 Å, 2 Mn at 1.96–2.19 Å
O ×1 at 0.5441 0.5181 0.7363; neighbours 1 B at 1.39 Å, 2 Mn at 1.93–2.16 Å
O ×1 at 0.4388 0.5877 0.4531; neighbours 1 B at 1.39 Å, 2 Mn at 1.94–2.39 Å, 1 Li at 2.09 Å
O ×1 at 0.9676 0.6098 0.4811; neighbours 1 B at 1.38 Å, 2 Mn at 1.91–2.22 Å
O ×1 at 0.8312 0.5342 0.1529; neighbours 1 B at 1.39 Å, 2 Mn at 1.90–2.13 Å
O ×1 at 0.3562 0.5517 0.1450; neighbours 1 B at 1.39 Å, 2 Mn at 1.96–2.27 Å, 1 Li at 2.03 Å
O ×1 at 0.3793 0.8929 0.7826; neighbours 1 B at 1.39 Å, 2 Li at 1.90–1.93 Å, 1 Mn at 2.08 Å
O ×1 at 0.8861 0.9565 0.8050; neighbours 1 B at 1.39 Å, 2 Li at 1.91–1.94 Å, 2 Mn at 2.09–2.66 Å
O ×1 at 0.4428 0.8614 0.4093; neighbours 1 B at 1.35 Å, 1 Li at 1.96 Å, 2 Mn at 2.20 Å
O ×1 at 0.9533 0.8579 0.4065; neighbours 1 B at 1.36 Å, 1 Li at 1.98 Å, 2 Mn at 2.11–2.19 Å
O ×1 at 0.0291 0.8472 0.0270; neighbours 1 B at 1.37 Å, 1 Li at 1.91 Å, 2 Mn at 2.09–2.29 Å
O ×1 at 0.5305 0.9033 0.0834; neighbours 1 B at 1.36 Å, 1 Li at 1.85 Å, 1 Mn at 1.97 Å
Volume 172.3 Å³ per formula unit, formation energy -2.393 eV/atom